Crystal structures (computed, ±0.05 eV per atom)

Sc
Space group P6/mmm (No. 191), 3 atoms in the conventional cell
Cell: a = 5.137 Å, c = 3.220 Å
Sc ×2 at 0.6667 0.3333 0.5000; neighbours 11 Sc at 2.97–3.37 Å
Sc ×1 at 0.0000 0.0000 0.0000; neighbours 14 Sc at 3.22–3.37 Å
Volume 24.5 Å³ per formula unit, formation energy 0.07 eV per formula unit

---

Sc
Space group P6_3/mmc (No. 194), 2 atoms in the conventional cell
Cell: a = 3.312 Å, c = 5.190 Å
Sc ×2 at 0.3333 0.6667 0.2500; neighbours 12 Sc at 3.22–3.31 Å
Volume 24.7 Å³ per formula unit, formation energy 0.00 eV per formula unit

---

Sc2Se3
Space group Fddd (No. 70), 80 atoms in the conventional cell, origin choice 2
Cell: a = 7.644 Å, b = 10.775 Å, c = 22.865 Å
Sc ×16 at 0.6250 0.6250 0.7078; neighbours 6 Se at 2.68–2.71 Å
Sc ×16 at 0.1250 0.1250 0.3741; neighbours 6 Se at 2.68–2.69 Å
Se ×16 at 0.3736 0.1250 0.6250; neighbours 4 Sc at 2.68 Å
Se ×32 at 0.3783 0.1263 0.2928; neighbours 4 Sc at 2.68–2.71 Å
Volume 117.7 Å³ per formula unit, formation energy -9.85 eV per formula unit

---

ScSe2
Space group P4/nmm (No. 129), 6 atoms in the conventional cell, origin choice 2
Cell: a = 3.903 Å, c = 7.794 Å
Sc ×2 at 0.2500 0.2500 0.7279; neighbours 9 Se at 2.77–2.88 Å
Se ×2 at 0.2500 0.2500 0.3729; neighbours 5 Sc at 2.77–2.87 Å
Se ×2 at 0.2500 0.7500 0.0000; neighbours 4 Se at 2.76 Å, 4 Sc at 2.88 Å
Volume 59.4 Å³ per formula unit, formation energy -4.43 eV per formula unit

---

ScSe
Space group Fm-3m (No. 225), 8 atoms in the conventional cell
Cell: a = 5.421 Å
Sc ×4 at 0.0000 0.0000 0.0000; neighbours 6 Se at 2.71 Å
Se ×4 at 0.5000 0.0000 0.0000; neighbours 6 Sc at 2.71 Å
Volume 39.8 Å³ per formula unit, formation energy -3.59 eV per formula unit

---

Sc2Se3
Space group Immm (No. 71), 10 atoms in the conventional cell
Cell: a = 3.793 Å, b = 5.358 Å, c = 11.720 Å
Sc ×4 at 0.0000 0.0000 0.6618; neighbours 6 Se at 2.67 Å
Se ×2 at 0.5000 0.0000 0.5000; neighbours 4 Sc at 2.68 Å
Se ×4 at 0.0000 0.5000 0.6777; neighbours 4 Sc at 2.67 Å
Volume 119.1 Å³ per formula unit, formation energy -9.68 eV per formula unit

---

ZnSc2Se4
Space group Fd-3m (No. 227), 56 atoms in the conventional cell, origin choice 2
Cell: a = 10.943 Å
Sc ×16 at 0.5000 0.7500 0.2500; neighbours 6 Se at 2.69 Å
Zn ×8 at 0.1250 0.6250 0.1250; neighbours 4 Se at 2.46 Å
Se ×32 at 0.2547 0.9953 0.4953; neighbours 1 Zn at 2.46 Å, 3 Sc at 2.69 Å
Volume 163.8 Å³ per formula unit, formation energy -11.64 eV per formula unit

---

ScSi
Space group C2/m (No. 12), 4 atoms in the conventional cell
Cell: a = 5.055 Å, b = 4.064 Å, c = 3.698 Å, β = 103.83 °
Sc ×2 at 0.0000 0.0000 0.5000; neighbours 8 Si at 2.75–3.47 Å, 8 Sc at 3.24–4.06 Å
Si ×2 at 0.5000 0.0000 0.0000; neighbours 8 Sc at 2.75–3.47 Å
Volume 36.9 Å³ per formula unit, formation energy -1.07 eV per formula unit